# Polymorphs of NaLi2FeCPO7 (computed, ±2 kcal/mol)

a) P1, 136.9 Å³ per formula unit, relative energy 2.9 kcal/mol; a = 6.433 Å, b = 8.505 Å, c = 10.052 Å, α = 84.9 °, β = 89.8 °, γ = 89.1 °
   Na: 5 to 7 O at 2.13–3.03 Å
   Li: 4 to 5 O at 1.90–2.32 Å
   Fe: 6 O at 2.03–2.41 Å
   P: 4 O at 1.52–1.54 Å
   C: 3 O at 1.27–1.30 Å
   O: 0 to 1 C at 1.27–1.30 Å, 0 to 3 Li at 1.90–2.32 Å, 0 to 3 Na at 2.13–3.03 Å, 0 to 1 Fe at 2.03–2.41 Å, 0 to 1 P at 1.52–1.54 Å
b) P1, 137.2 Å³ per formula unit, relative energy 3.2 kcal/mol; a = 6.444 Å, b = 8.497 Å, c = 10.057 Å, α = 94.4 °, β = 91.2 °, γ = 90.5 °
   Na: 5 to 7 O at 2.15–3.05 Å
   Li: 4 to 5 O at 1.91–2.41 Å
   Fe: 6 O at 2.03–2.42 Å
   P: 4 O at 1.51–1.55 Å
   C: 3 O at 1.28–1.29 Å
   O: 0 to 1 C at 1.28–1.29 Å, 0 to 3 Li at 1.91–2.41 Å, 0 to 2 Na at 2.15–3.05 Å, 0 to 1 Fe at 2.03–2.42 Å, 0 to 1 P at 1.51–1.55 Å
c) P2_1, 136.5 Å³ per formula unit, relative energy 0.7 kcal/mol; a = 5.006 Å, b = 6.469 Å, c = 8.477 Å, β = 96.0 °
   Na: 6 O at 2.29–2.68 Å
   Li: 4 to 5 O at 1.89–2.15 Å
   Fe: 6 O at 2.06–2.31 Å
   P: 4 O at 1.52–1.55 Å
   C: 3 O at 1.28–1.29 Å
   O: 0 to 1 C at 1.28–1.29 Å, 1 to 2 Li at 1.89–2.15 Å, 0 to 2 Na at 2.29–2.68 Å, 0 to 1 Fe at 2.06–2.31 Å, 0 to 1 P at 1.52–1.55 Å
d) P-1, 136.6 Å³ per formula unit, relative energy 0.0 kcal/mol; a = 4.980 Å, b = 6.466 Å, c = 8.529 Å, α = 88.9 °, β = 84.2 °, γ = 89.1 °
   Na: 7 O at 2.29–3.03 Å
   Li: 4 to 5 O at 1.89–2.35 Å
   Fe: 6 O at 2.05–2.32 Å
   P: 4 O at 1.52–1.55 Å
   C: 3 O at 1.28–1.29 Å
   O: 0 to 1 C at 1.28–1.29 Å, 1 to 2 Li at 1.89–2.35 Å, 0 to 2 Na at 2.29–3.03 Å, 0 to 1 Fe at 2.05–2.32 Å, 0 to 1 P at 1.52–1.55 Å
e) P1, 138.3 Å³ per formula unit, relative energy 4.1 kcal/mol; a = 6.503 Å, b = 8.568 Å, c = 9.931 Å, α = 88.8 °, β = 89.6 °, γ = 89.0 °
   Na: 6 to 7 O at 2.22–2.65 Å
   Li: 4 to 6 O at 1.91–2.44 Å
   Fe: 5 to 6 O at 2.03–2.26 Å
   P: 4 O at 1.52–1.55 Å
   C: 3 O at 1.27–1.30 Å
   O: 0 to 1 C at 1.27–1.30 Å, 0 to 3 Li at 1.91–2.44 Å, 0 to 3 Na at 2.22–2.65 Å, 0 to 1 Fe at 2.03–2.26 Å, 0 to 1 P at 1.52–1.55 Å
f) P1, 137.8 Å³ per formula unit, relative energy 2.9 kcal/mol; a = 6.420 Å, b = 8.680 Å, c = 9.976 Å, α = 95.6 °, β = 91.3 °, γ = 94.6 °
   Na: 6 to 7 O at 2.16–2.83 Å
   Li: 4 to 5 O at 1.84–2.44 Å
   Fe: 5 to 6 O at 2.01–2.49 Å
   P: 4 O at 1.52–1.55 Å
   C: 3 O at 1.26–1.30 Å
   O: 0 to 1 C at 1.26–1.30 Å, 0 to 2 Li at 1.84–2.44 Å, 0 to 3 Na at 2.16–2.83 Å, 0 to 1 Fe at 2.01–2.49 Å, 0 to 1 P at 1.52–1.55 Å
g) P1, 137.7 Å³ per formula unit, relative energy 4.4 kcal/mol; a = 5.036 Å, b = 6.435 Å, c = 8.527 Å, α = 92.9 °, β = 93.3 °, γ = 91.6 °
   Na: 6 to 7 O at 2.18–2.84 Å
   Li: 3 to 5 O at 1.95–2.30 Å
   Fe: 6 O at 2.00–2.36 Å
   P: 4 O at 1.52–1.55 Å
   C: 3 O at 1.28 Å
   O: 0 to 1 C at 1.28 Å, 0 to 2 Li at 1.95–2.30 Å, 0 to 2 Na at 2.18–2.84 Å, 0 to 1 Fe at 2.00–2.36 Å, 0 to 1 P at 1.52–1.55 Å

* * *

# Polymorphs of NaLi2Ru6O12 (±7 meV/atom)

1) P-3, 208.5 Å³ per formula unit, energy above the lowest 25 meV/atom; a = 9.392 Å, c = 2.729 Å
   Na: 6 O at 2.51 Å
   Li: 6 O at 2.13 Å
   Ru: 6 O at 1.98–2.04 Å, 2 Ru at 2.73 Å
   O: 3 Ru at 1.98–2.04 Å, 0 to 2 Li at 2.13 Å, 0 to 1 Na at 2.51 Å
2) P-6, 208.3 Å³ per formula unit, energy above the lowest 25 meV/atom; a = 9.388 Å, c = 2.729 Å
   Na: 9 O at 2.46–2.72 Å
   Li: 6 O at 2.13 Å
   Ru: 6 O at 1.97–2.04 Å, 2 Ru at 2.73 Å
   O: 3 Ru at 1.97–2.04 Å, 0 to 2 Li at 2.13 Å, 0 to 2 Na at 2.46–2.72 Å
3) P-1, 265.9 Å³ per formula unit, energy above the lowest 330 meV/atom; a = 5.566 Å, b = 8.059 Å, c = 12.385 Å, α = 106.8 °, β = 90.5 °, γ = 90.1 °
   Na: 5 O at 2.33–2.75 Å
   Li: 5 O at 1.94–2.14 Å
   Ru: 3 to 6 O at 1.76–2.09 Å, 0 to 3 Ru at 2.53–2.74 Å
   O: 1 to 3 Ru at 1.76–2.09 Å, 0 to 2 Li at 1.94–2.14 Å, 0 to 2 Na at 2.33–2.75 Å
4) P-1, 207.5 Å³ per formula unit, energy above the lowest 0 meV/atom; a = 5.515 Å, b = 9.333 Å, c = 9.695 Å, α = 118.6 °, β = 106.0 °, γ = 90.7 °
   Na: 9 O at 2.43–3.00 Å
   Li: 6 O at 2.05–2.32 Å
   Ru: 6 O at 1.96–2.08 Å, 1 Ru at 2.52 Å
   O: 3 Ru at 1.96–2.08 Å, 0 to 2 Li at 2.05–2.32 Å, 0 to 2 Na at 2.43–3.00 Å